Relaxed crystal structure (computed, from a machine-learned potential, ±0.05 eV/atom)

### NaH8B6S3O7
Space group P-1 (No. 2), 50 atoms in the conventional cell
Cell: a = 8.308 Å, b = 8.705 Å, c = 8.789 Å, α = 95.02 °, β = 94.12 °, γ = 105.60 °
Na ×2; neighbours 7 O at 2.34–2.62 Å
B ×2; neighbours 1 H at 1.20 Å, 5 B at 1.77 Å
B ×2; neighbours 1 H at 1.20 Å, 5 B at 1.77 Å
B ×2; neighbours 1 H at 1.20 Å, 5 B at 1.77 Å
B ×2; neighbours 1 H at 1.20 Å, 5 B at 1.77 Å
B ×2; neighbours 1 H at 1.20 Å, 5 B at 1.77 Å
B ×2; neighbours 1 H at 1.19 Å, 5 B at 1.77 Å
H ×2; neighbours 1 O at 0.97 Å
H ×2; neighbours 1 O at 0.97 Å
H ×2; neighbours 1 B at 1.20 Å
H ×2; neighbours 1 B at 1.20 Å
H ×2; neighbours 1 B at 1.20 Å
H ×2; neighbours 1 B at 1.20 Å
H ×2; neighbours 1 B at 1.20 Å
H ×2; neighbours 1 B at 1.19 Å
S ×2; neighbours 2 O at 1.43 Å
S ×2; neighbours 2 O at 1.43 Å
S ×2; neighbours 2 O at 1.43 Å
O ×2; neighbours 1 S at 1.43 Å, 1 Na at 2.41 Å
O ×2; neighbours 1 S at 1.44 Å
O ×2; neighbours 1 S at 1.43 Å, 1 Na at 2.62 Å
O ×2; neighbours 1 S at 1.43 Å, 1 Na at 2.34 Å
O ×2; neighbours 1 S at 1.43 Å, 1 Na at 2.49 Å
O ×2; neighbours 1 S at 1.44 Å, 1 Na at 2.59 Å
O ×2; neighbours 2 H at 0.97 Å, 2 Na at 2.35–2.39 Å
Volume 303.4 Å³ per formula unit, formation energy -0.740 eV/atom

Relaxed crystal structures (±1.2 kcal/mol per atom)

TlPF6
Space group R-3m (No. 166), 24 atoms in the conventional cell
Cell: a = 5.335 Å, c = 14.379 Å
Tl ×3 at 0.3333 0.6667 0.1667
P ×3 at 0.0000 0.0000 0.0000; neighbours 6 F at 1.61 Å
F ×18 at 0.8087 0.1913 0.2689; neighbours 1 P at 1.61 Å
Volume 118.1 Å³ per formula unit, formation energy -492 kcal/mol

Ba5Al3F19
Space group I4/m (No. 87), 108 atoms in the conventional cell
Cell: a = 14.478 Å, c = 7.438 Å
Ba ×8 at 0.0851 0.2404 0.0000; neighbours 11 F at 2.63–3.19 Å
Ba ×8 at 0.9455 0.2137 0.5000; neighbours 11 F at 2.48–3.19 Å
Ba ×4 at 0.0000 0.5000 0.7500; neighbours 12 F at 2.66–3.21 Å
Al ×8 at 0.1581 0.6776 0.0000; neighbours 6 F at 1.78–1.82 Å
Al ×4 at 0.0000 0.0000 0.7532; neighbours 6 F at 1.77–1.88 Å
F ×16 at 0.3883 0.5499 0.7592; neighbours 1 Al at 1.77 Å, 3 Ba at 2.73–3.09 Å
F ×16 at 0.1963 0.5950 0.8312; neighbours 1 Al at 1.82 Å, 3 Ba at 2.63–3.21 Å
F ×16 at 0.8869 0.2434 0.8337; neighbours 1 Al at 1.81 Å, 3 Ba at 2.66–3.19 Å
F ×8 at 0.7667 0.2350 0.5000; neighbours 1 Al at 1.78 Å, 2 Ba at 2.61–2.63 Å
F ×8 at 0.9524 0.3775 0.0000; neighbours 1 Al at 1.79 Å, 3 Ba at 2.66–2.76 Å
F ×8 at 0.9246 0.3837 0.5000; neighbours 4 Ba at 2.48–2.74 Å
F ×2 at 0.5000 0.5000 0.5000; neighbours 2 Al at 1.84 Å
F ×2 at 0.5000 0.5000 0.0000; neighbours 2 Al at 1.88 Å, 4 Ba at 3.19 Å
Volume 389.8 Å³ per formula unit, formation energy -2569 kcal/mol

CaZn3O4
Space group Cm (No. 8), 16 atoms in the conventional cell
Cell: a = 12.064 Å, b = 3.378 Å, c = 5.821 Å, β = 118.32 °
Ca ×2 at 0.2532 0.0000 0.9286; neighbours 4 O at 2.13–2.21 Å
Zn ×2 at 0.2510 0.5000 0.4140; neighbours 4 O at 1.93–2.06 Å
Zn ×2 at 0.0066 0.0000 0.3417; neighbours 4 O at 1.95–2.04 Å
Zn ×2 at 0.4914 0.0000 0.8181; neighbours 4 O at 1.99–2.07 Å
O ×2 at 0.0456 0.0000 0.7173; neighbours 3 Zn at 2.00 Å, 1 Ca at 2.21 Å
O ×2 at 0.0574 0.5000 0.2172; neighbours 4 Zn at 2.04–2.07 Å
O ×2 at 0.3235 0.5000 0.1814; neighbours 2 Zn at 1.93–1.95 Å, 2 Ca at 2.13 Å
O ×2 at 0.3048 0.0000 0.6158; neighbours 3 Zn at 1.98 Å, 1 Ca at 2.19 Å
Volume 104.4 Å³ per formula unit, formation energy -384 kcal/mol

ZrMnFe
Space group Amm2 (No. 38), 24 atoms in the conventional cell
Cell: a = 8.178 Å, b = 4.975 Å, c = 8.696 Å
Zr ×4 at 0.1857 0.0000 0.6666; neighbours 5 Mn at 2.91–2.94 Å, 7 Fe at 2.93 Å, 4 Zr at 3.04–3.07 Å
Zr ×4 at 0.3110 0.5000 0.8340; neighbours 5 Fe at 2.91–2.95 Å, 7 Mn at 2.93–2.95 Å, 4 Zr at 3.06–3.09 Å
Mn ×2 at 0.0000 0.5000 0.6672; neighbours 6 Fe at 2.50–2.52 Å, 6 Zr at 2.91 Å
Mn ×4 at 0.5000 0.7537 0.5843; neighbours 4 Mn at 2.45–2.54 Å, 2 Fe at 2.51 Å, 6 Zr at 2.94 Å
Mn ×2 at 0.5000 0.0000 0.8310; neighbours 4 Mn at 2.47–2.54 Å, 2 Fe at 2.51 Å, 6 Zr at 2.93 Å
Fe ×4 at 0.2511 0.0000 0.9994; neighbours 4 Mn at 2.51 Å, 2 Fe at 2.51 Å, 6 Zr at 2.91–2.95 Å
Fe ×4 at 0.0000 0.7492 0.9165; neighbours 4 Fe at 2.48–2.51 Å, 2 Mn at 2.50 Å, 6 Zr at 2.92 Å
Volume 44.2 Å³ per formula unit, formation energy -15 kcal/mol